## Mixtures of solids and their lowest-energy products at 0 K (computed, machine-learned potential)

Pm2O3 + B2O3: no products of lower energy found
SbBr3 + RhBr3: no products of lower energy found
Lu2O3 + Os: no products of lower energy found

* * *

## Median bond lengths in relaxed crystals

| bond | neighbours | average length, median (Å) | average length, middle 80% (Å) | crystals | example |
| --- | --- | --- | --- | --- | --- |
| Pm–O | 12 | 2.74 | 2.54–2.99 | 5 | BePmO3 |